# Relaxed crystal structure (calculated, from a machine-learned potential, ±0.7 kcal/mol per atom)

### NaLa2MnTi2O9
Space group C2 (No. 5), 60 atoms in the conventional cell
Cell: a = 9.450 Å, b = 5.530 Å, c = 13.310 Å, β = 90.42 °
Na ×4 at 0.6665 0.0007 0.8355
La ×2 at 0.5000 0.4924 0.5000
La ×2 at 0.5000 0.4978 0.0000
La ×4 at 0.6667 0.9966 0.3342
Ti ×4 at 0.5008 0.4957 0.7534
Ti ×4 at 0.6680 0.9939 0.0834
Mn ×4 at 0.3336 0.9913 0.4136
O ×4 at 0.4434 0.2415 0.8398
O ×2 at 0.5000 0.9432 0.0000
O ×4 at 0.7761 0.7763 0.0041
O ×4 at 0.3879 0.7436 0.8282
O ×4 at 0.1650 0.0681 0.8355
O ×4 at 0.1623 0.9345 0.3352
O ×4 at 0.4487 0.7682 0.3402
O ×4 at 0.7728 0.2012 0.5050
O ×4 at 0.3934 0.2965 0.3321
O ×2 at 0.5000 0.0501 0.5000
Volume 173.9 Å³ per formula unit, formation energy -1109 kcal/mol